Relaxed crystal structures (computed, ±0.03 eV per atom)

MgMn4O2F8
Space group Pm (No. 6), 15 atoms in the conventional cell
Cell: a = 5.174 Å, b = 3.059 Å, c = 12.184 Å, β = 92.10 °
Mg ×1; neighbours 5 F at 1.94–2.00 Å, 1 O at 2.05 Å
Mn ×1; neighbours 5 F at 2.08–2.54 Å, 2 O at 2.08 Å
Mn ×1; neighbours 1 O at 2.01 Å, 4 F at 2.06–2.10 Å
Mn ×1; neighbours 1 O at 1.81 Å, 4 F at 1.83–1.95 Å
Mn ×1; neighbours 2 O at 1.92 Å, 4 F at 1.97–2.18 Å
O ×1; neighbours 3 Mn at 1.92–2.01 Å
O ×1; neighbours 3 Mn at 1.81–2.08 Å, 1 Mg at 2.05 Å
F ×1; neighbours 2 Mg at 2.00 Å, 1 Mn at 2.24 Å
F ×1; neighbours 3 Mn at 1.95–2.54 Å
F ×1; neighbours 2 Mg at 2.00 Å, 1 Mn at 2.08 Å
F ×1; neighbours 3 Mn at 1.94–2.21 Å
F ×1; neighbours 3 Mn at 2.06–2.18 Å
F ×1; neighbours 2 Mn at 1.97 Å
F ×1; neighbours 2 Mn at 1.83–2.11 Å
F ×1; neighbours 1 Mg at 1.94 Å, 2 Mn at 2.10 Å
Volume 192.7 Å³ per formula unit, formation energy -41.42 eV per formula unit

MgMn6O10F2
Space group P1 (No. 1), 19 atoms in the conventional cell
Cell: a = 5.565 Å, b = 5.744 Å, c = 7.518 Å, α = 106.98 °, β = 98.85 °, γ = 112.42 °
Mg ×1; neighbours 1 F at 1.95 Å, 5 O at 1.97–2.10 Å
Mn ×1; neighbours 5 O at 1.89–2.10 Å
Mn ×1; neighbours 6 O at 1.83–2.02 Å, 2 Mn at 2.75–2.78 Å
Mn ×1; neighbours 4 O at 1.89–2.06 Å, 2 F at 2.03–2.17 Å, 1 Mn at 2.78 Å
Mn ×1; neighbours 5 O at 1.90–2.08 Å
Mn ×1; neighbours 5 O at 1.88–2.66 Å, 1 F at 2.24 Å
Mn ×1; neighbours 4 O at 1.76–2.00 Å, 2 F at 1.97–2.01 Å, 1 Mn at 2.75 Å
O ×1; neighbours 3 Mn at 1.84–1.90 Å
O ×1; neighbours 3 Mn at 1.88–1.92 Å
O ×1; neighbours 3 Mn at 1.89–2.10 Å, 1 Mg at 2.04 Å
O ×1; neighbours 2 Mn at 1.76–1.96 Å, 1 Mg at 2.03 Å
O ×1; neighbours 3 Mn at 1.82–2.66 Å, 1 Mg at 2.10 Å
O ×1; neighbours 3 Mn at 1.83–2.08 Å
O ×1; neighbours 3 Mn at 1.88–1.91 Å
O ×1; neighbours 3 Mn at 1.91–2.02 Å, 1 Mg at 1.97 Å
O ×1; neighbours 3 Mn at 1.83–1.94 Å
O ×1; neighbours 3 Mn at 1.95–2.00 Å, 1 Mg at 1.99 Å
F ×1; neighbours 3 Mn at 1.97–2.24 Å
F ×1; neighbours 1 Mg at 1.95 Å, 2 Mn at 2.01–2.17 Å
Volume 202.7 Å³ per formula unit, formation energy -40.36 eV per formula unit

MgMn6O8F4
Space group P1 (No. 1), 19 atoms in the conventional cell
Cell: a = 5.113 Å, b = 5.157 Å, c = 8.552 Å, α = 91.10 °, β = 90.25 °, γ = 99.36 °
Mg ×1; neighbours 2 F at 1.92–2.11 Å, 4 O at 2.00–2.05 Å
Mn ×1; neighbours 4 O at 1.84–2.12 Å, 2 F at 2.06–2.26 Å, 1 Mn at 2.72 Å
Mn ×1; neighbours 4 O at 1.78–1.91 Å, 2 F at 1.96–2.26 Å, 2 Mn at 2.72–2.82 Å
Mn ×1; neighbours 4 O at 1.83–2.26 Å, 2 F at 1.92–2.06 Å, 1 Mn at 2.82 Å
Mn ×1; neighbours 4 O at 1.84–2.09 Å, 1 F at 1.94 Å, 1 Mn at 2.78 Å
Mn ×1; neighbours 3 O at 2.02–2.05 Å, 1 F at 2.11 Å
Mn ×1; neighbours 4 O at 1.89–2.09 Å, 1 F at 2.02 Å, 1 Mn at 2.78 Å
O ×1; neighbours 2 Mn at 1.78–1.84 Å
O ×1; neighbours 3 Mn at 1.83–2.09 Å
O ×1; neighbours 3 Mn at 1.89–2.09 Å, 1 Mg at 2.05 Å
O ×1; neighbours 3 Mn at 1.84–2.12 Å, 1 Mg at 2.00 Å
O ×1; neighbours 3 Mn at 1.83–2.05 Å
O ×1; neighbours 3 Mn at 1.85–2.26 Å, 1 Mg at 2.02 Å
O ×1; neighbours 3 Mn at 1.92–2.14 Å, 1 Mg at 2.03 Å
O ×1; neighbours 3 Mn at 1.86–2.02 Å
F ×1; neighbours 2 Mn at 1.94–2.26 Å, 1 Mg at 2.11 Å
F ×1; neighbours 3 Mn at 2.02–2.26 Å
F ×1; neighbours 2 Mn at 1.92–1.96 Å
F ×1; neighbours 1 Mg at 1.92 Å, 2 Mn at 2.06 Å
Volume 222.4 Å³ per formula unit, formation energy -42.33 eV per formula unit